Polymorphs of B4N2O11 (calculated, ±11 kJ/mol)

1) P2_1, 236.9 Å³ per formula unit, energy above the lowest 172.2 kJ/mol; a = 7.429 Å, b = 7.642 Å, c = 8.701 Å, β = 106.4 °
   B: 3 O at 1.35–1.39 Å
   N: 2 O at 1.14–1.56 Å
   O: 0 to 2 B at 1.35–1.39 Å, 0 to 1 N at 1.14–1.56 Å, 0 to 1 O at 1.20 Å

2) P2_1, 193.7 Å³ per formula unit, energy above the lowest 0.0 kJ/mol; a = 5.707 Å, b = 7.387 Å, c = 9.413 Å, β = 102.5 °
   B: 3 to 4 O at 1.34–1.53 Å
   N: 1 to 2 O at 1.07–1.32 Å
   O: 0 to 2 B at 1.34–1.53 Å, 0 to 1 O at 1.44 Å, 0 to 1 N at 1.07–1.32 Å

3) P2_1, 223.0 Å³ per formula unit, energy above the lowest 11.2 kJ/mol; a = 5.631 Å, b = 10.356 Å, c = 7.650 Å, β = 91.1 °
   B: 3 to 4 O at 1.35–1.62 Å
   N: 2 O at 1.16–1.49 Å
   O: 0 to 2 B at 1.35–1.62 Å, 0 to 1 O at 1.41–1.43 Å, 0 to 1 N at 1.16–1.49 Å

---

Polymorphs of B8O (±6 kJ/mol)

1) Pm, 65.8 Å³ per formula unit, relative energy 0.4 kJ/mol
   B: 0 to 1 O at 1.44–1.48 Å, 5 to 6 B at 1.68–1.85 Å
   O: 3 B at 1.44–1.48 Å
2) Cm, 65.7 Å³ per formula unit, relative energy 0.0 kJ/mol
   B: 5 to 6 B at 1.67–1.84 Å, 0 to 1 O at 1.44–1.49 Å
   O: 3 B at 1.44–1.49 Å
3) P2_1/m, 65.7 Å³ per formula unit, relative energy 0.1 kJ/mol
   B: 5 to 6 B at 1.68–1.85 Å, 0 to 1 O at 1.44–1.48 Å
   O: 3 B at 1.44–1.48 Å
4) C2/m, 65.9 Å³ per formula unit, relative energy 3.2 kJ/mol
   B: 0 to 1 O at 1.46 Å, 5 to 6 B at 1.68–1.83 Å
   O: 3 B at 1.46 Å

---

Polymorphs of B9H11 (±13 kJ/mol)

1) Pccn, 166.5 Å³ per formula unit, energy above the lowest 0.0 kJ/mol
   B: 1 to 3 H at 1.18–1.34 Å, 3 to 6 B at 1.72–1.97 Å
   H: 1 to 2 B at 1.18–1.34 Å
2) P2_1/c, 167.4 Å³ per formula unit, energy above the lowest 4.6 kJ/mol
   B: 0 to 3 H at 1.18–1.34 Å, 3 to 7 B at 1.72–1.97 Å
   H: 1 to 2 B at 1.18–1.34 Å

---

Polymorphs of BC2N (±0.6 kcal/mol)

1) C2, 34.5 Å³ per formula unit, relative energy 24.2 kcal/mol; a = 6.958 Å, b = 4.976 Å, c = 4.340 Å, β = 113.5 °
   B (0.410, 0.130, 0.322): 1 N at 1.41 Å, 1 C at 1.48 Å, 1 B at 1.55 Å
   C (0.328, 0.870, 0.156): 1 N at 1.39 Å, 1 C at 1.43 Å, 1 B at 1.48 Å
   C (0.587, 0.623, 0.674): 1 N at 1.41 Å, 2 C at 1.43–1.51 Å
   N (0.831, 0.878, 0.163): 2 C at 1.39–1.41 Å, 1 B at 1.41 Å

2) Cm, 23.7 Å³ per formula unit, relative energy 35.4 kcal/mol; a = 5.135 Å, b = 5.098 Å, c = 3.617 Å, β = 90.2 °
   B (0.748, 0.000, 0.750): 1 C at 1.58 Å, 2 N at 1.58 Å, 1 B at 1.60 Å
   B (0.003, 0.000, 0.496): 3 C at 1.56 Å, 1 B at 1.60 Å
   C (0.498, 0.000, 0.495): 3 C at 1.54–1.57 Å, 1 B at 1.58 Å
   C (0.498, 0.752, 0.253): 1 C at 1.54 Å, 2 N at 1.56–1.59 Å, 1 B at 1.56 Å
   C (0.252, 0.000, 0.750): 2 N at 1.55 Å, 1 C at 1.57 Å, 1 B at 1.57 Å
   N (0.252, 0.246, 0.001): 3 C at 1.55–1.59 Å, 1 B at 1.58 Å

3) C2/m, 26.0 Å³ per formula unit, relative energy 11.4 kcal/mol; a = 5.106 Å, b = 5.117 Å, c = 4.166 Å, β = 106.8 °
   B (0.799, 0.500, 0.661): 1 N at 1.41 Å, 2 C at 1.59 Å
   C (0.151, 0.243, 0.115): 1 N at 1.46 Å, 2 C at 1.56–1.58 Å, 1 B at 1.59 Å
   N (0.295, 0.500, 0.692): 1 B at 1.41 Å, 2 C at 1.46 Å

4) Pmm2, 23.3 Å³ per formula unit, relative energy 0.0 kcal/mol; a = 2.524 Å, b = 2.550 Å, c = 3.624 Å
   B (0.500, 0.500, 0.252): 2 N at 1.57 Å, 2 C at 1.58 Å
   C (0.500, 0.000, 0.509): 2 C at 1.52 Å, 2 B at 1.58 Å
   C (0.000, 0.000, 0.744): 2 C at 1.52 Å, 2 N at 1.56 Å
   N (0.000, 0.500, 0.995): 2 C at 1.56 Å, 2 B at 1.57 Å

5) P-4m2, 23.8 Å³ per formula unit, relative energy 45.3 kcal/mol; a = 2.555 Å, c = 3.652 Å
   B (0.500, 0.500, 0.500): 4 C at 1.58 Å
   C (0.500, 0.000, 0.248): 2 N at 1.57 Å, 2 B at 1.58 Å
   N (0.000, 0.000, 0.000): 4 C at 1.57 Å

6) P222_1, 23.3 Å³ per formula unit, relative energy 0.3 kcal/mol; a = 3.581 Å, b = 3.629 Å, c = 3.587 Å
   B (0.247, 0.500, 0.500): 2 C at 1.57 Å, 2 N at 1.58 Å
   C (0.246, 0.000, 0.000): 2 C at 1.54 Å, 2 N at 1.55 Å
   C (0.000, 0.243, 0.250): 2 C at 1.54 Å, 2 B at 1.57 Å
   N (0.500, 0.241, 0.750): 2 C at 1.55 Å, 2 B at 1.58 Å